## Crystal structures of AuN2 (calculated, from a machine-learned potential, ±0.5 kcal/mol)

1) Pnnm, 43.2 Å³ per formula unit, energy above the lowest 1.4 kcal/mol
   Au: 2 N at 2.14 Å
   N: 1 N at 1.15 Å, 1 Au at 2.14 Å
2) P2_1/c, 42.2 Å³ per formula unit, energy above the lowest 0.0 kcal/mol
   Au: 4 N at 2.15–2.55 Å
   N: 1 N at 1.16 Å, 2 Au at 2.15–2.55 Å

## Relaxed crystal structures (±0.05 eV/atom)

AuN
Space group Fm-3m (No. 225), 8 atoms in the conventional cell
Cell: a = 4.593 Å
Au ×4 at 0.0000 0.0000 0.5000; neighbours 6 N at 2.30 Å
N ×4 at 0.0000 0.0000 0.0000; neighbours 6 Au at 2.30 Å
Volume 24.2 Å³ per formula unit, formation energy 1.883 eV/atom
Same arrangement of atoms: CuBr, MgAl, LiBr, PrSe

---

AuN2
Space group Pnnm (No. 58), 6 atoms in the conventional cell
Cell: a = 5.001 Å, b = 6.092 Å, c = 2.838 Å
Au ×2 at 0.5000 0.0000 0.0000; neighbours 2 N at 2.14 Å
N ×4 at 0.0806 0.0676 0.0000; neighbours 1 N at 1.15 Å, 1 Au at 2.14 Å
Volume 43.2 Å³ per formula unit, formation energy 0.934 eV/atom

## Crystal structures of NaAu3 (±0.6 kcal/mol)

A) P6_3/mmc, 68.2 Å³ per formula unit, relative energy 0.4 kcal/mol
   Na: 12 Au at 2.84–2.94 Å, 6 Na at 4.09 Å
   Au: 8 Au at 2.83–2.94 Å, 4 Na at 2.84–2.94 Å
B) I4/mmm, 68.2 Å³ per formula unit, relative energy 0.0 kcal/mol
   Na: 12 Au at 2.84–2.92 Å, 4 Na at 4.01 Å
   Au: 8 Au at 2.84–2.92 Å, 4 Na at 2.92 Å
   Au: 4 Na at 2.84 Å, 8 Au at 2.92 Å

## Crystal structures of NaAuO2

1) C2/m, 52.4 Å³ per formula unit, relative energy 0.0 kcal/mol; a = 6.482 Å, b = 2.992 Å, c = 6.134 Å, β = 118.3 °
   Na (0.000, 0.500, 0.000): 6 O at 2.38–2.41 Å
   Au (0.000, 0.500, 0.500): 4 O at 2.00 Å
   O (0.087, 0.000, 0.746): 2 Au at 2.00 Å, 3 Na at 2.38–2.41 Å
2) Cmcm, 57.6 Å³ per formula unit, relative energy 4.4 kcal/mol; a = 3.509 Å, b = 11.252 Å, c = 5.839 Å
   Na (0.500, 0.717, 0.250): 6 O at 2.36–2.50 Å
   Au (0.000, 0.503, 0.750): 4 O at 1.99 Å
   O (0.000, 0.621, 0.493): 2 Au at 1.99 Å, 3 Na at 2.36–2.50 Å

## Crystal structures of Nb3Au2 (±0.8 kcal/mol)

A) P4_132, 86.9 Å³ per formula unit, energy above the lowest 13.4 kcal/mol; a = 7.031 Å
   Nb (0.808, 0.942, 0.375): 6 Au at 2.82–2.96 Å, 8 Nb at 2.88–3.70 Å
   Au (0.198, 0.802, 0.302): 3 Au at 2.69 Å, 9 Nb at 2.82–2.96 Å
B) I4/mmm, 86.4 Å³ per formula unit, energy above the lowest 0.0 kcal/mol; a = 3.374 Å, c = 15.190 Å
   Nb (0.500, 0.500, 0.500): 12 Nb at 2.84–3.37 Å, 2 Au at 3.05 Å
   Nb (0.500, 0.500, 0.898): 5 Au at 2.82–3.01 Å, 9 Nb at 2.84–3.37 Å
   Au (0.500, 0.500, 0.700): 6 Nb at 2.82–3.05 Å, 8 Au at 2.82–3.37 Å

## Relaxed crystal structure (±1.2 kcal/mol per atom)

### NdAu
Space group Pm-3m (No. 221), 2 atoms in the conventional cell
Cell: a = 3.645 Å
Nd ×1 at 0.5000 0.5000 0.5000; neighbours 8 Au at 3.16 Å, 6 Nd at 3.65 Å
Au ×1 at 0.0000 0.0000 0.0000; neighbours 8 Nd at 3.16 Å
Volume 48.4 Å³ per formula unit, formation energy -35 kcal/mol